# Relaxed crystal structures (computed, machine-learned potential, ±5 kJ/mol per atom)

### Sr5NbN5
Space group Pbcm (No. 57), 44 atoms in the conventional cell
Cell: a = 6.445 Å, b = 17.828 Å, c = 7.256 Å
Sr ×4 at 0.5422 0.2500 0.5000
Sr ×4 at 0.9926 0.7643 0.7500
Sr ×4 at 0.3138 0.5807 0.2500
Sr ×8 at 0.7912 0.9246 0.9934
Nb ×4 at 0.2205 0.9068 0.2500
N ×4 at 0.3594 0.1757 0.2500
N ×4 at 0.9755 0.0106 0.7500
N ×4 at 0.5038 0.9476 0.2500
N ×8 at 0.8544 0.1543 0.9690
Volume 208.4 Å³ per formula unit, formation energy -1049 kJ/mol

---

### Fe6O7F5
Space group P1 (No. 1), 18 atoms in the conventional cell
Cell: a = 4.642 Å, b = 5.515 Å, c = 7.513 Å, α = 84.66 °, β = 88.09 °, γ = 86.78 °
Fe ×1 at 0.5120 0.8169 0.6685
Fe ×1 at 0.4635 0.4842 0.9949
Fe ×1 at 0.5503 0.1836 0.3306
Fe ×1 at 0.9803 0.3415 0.6745
Fe ×1 at 0.9777 0.6528 0.3318
Fe ×1 at 0.0250 0.0172 0.0019
O ×1 at 0.8122 0.3710 0.4418
O ×1 at 0.6966 0.2154 0.0900
O ×1 at 0.6867 0.5281 0.7793
O ×1 at 0.6972 0.8702 0.4376
O ×1 at 0.3036 0.4707 0.2224
O ×1 at 0.2995 0.7839 0.9035
O ×1 at 0.1969 0.2858 0.8864
F ×1 at 0.8014 0.0267 0.7653
F ×1 at 0.8050 0.7224 0.0994
F ×1 at 0.2985 0.1303 0.5659
F ×1 at 0.1936 0.9678 0.2403
F ×1 at 0.1999 0.6315 0.5657
Volume 191.1 Å³ per formula unit, formation energy -3346 kJ/mol

---

### Ca3Fe2O7
Space group Cmc2_1 (No. 36), 48 atoms in the conventional cell
Cell: a = 19.059 Å, b = 5.349 Å, c = 5.301 Å
Ca ×4 at 0.5000 0.7538 0.2732
Ca ×8 at 0.8155 0.2621 0.2299
Fe ×8 at 0.5986 0.2517 0.2486
O ×8 at 0.8029 0.7033 0.2563
O ×8 at 0.8919 0.9747 0.9758
O ×8 at 0.9138 0.4748 0.0225
O ×4 at 0.0000 0.8089 0.2408
Volume 135.1 Å³ per formula unit, formation energy -2786 kJ/mol